# Relaxed crystal structures (calculated, ±0.7 kcal/mol per atom)

### Na2HfS3O15
Space group P2_12_12_1 (No. 19), 84 atoms in the conventional cell
Cell: a = 7.085 Å, b = 7.328 Å, c = 21.811 Å
Na ×4 at 0.9363 0.1794 0.3365; neighbours 7 O at 2.34–2.88 Å
Na ×4 at 0.3006 0.2068 0.1958; neighbours 7 O at 2.29–2.83 Å
Hf ×4 at 0.2918 0.5675 0.4206; neighbours 8 O at 2.05–2.38 Å
S ×4 at 0.3204 0.4312 0.7961; neighbours 4 O at 1.44–1.52 Å
S ×4 at 0.3706 0.8918 0.1061; neighbours 4 O at 1.43–1.52 Å
S ×4 at 0.4566 0.6099 0.5696; neighbours 4 O at 1.44–1.50 Å
O ×4 at 0.3818 0.5561 0.8474; neighbours 1 S at 1.51 Å, 1 Hf at 2.21 Å, 1 Na at 2.34 Å
O ×4 at 0.3096 0.6946 0.3323; neighbours 1 S at 1.52 Å, 1 Hf at 2.14 Å, 1 Na at 2.83 Å
O ×4 at 0.2860 0.4741 0.2499; neighbours 1 S at 1.44 Å, 2 Na at 2.29–2.88 Å
O ×4 at 0.0207 0.6677 0.2711; neighbours 1 S at 1.45 Å, 2 Na at 2.37–2.41 Å
O ×4 at 0.5939 0.5894 0.4120; neighbours 1 S at 1.52 Å, 1 Hf at 2.15 Å, 1 Na at 2.61 Å
O ×4 at 0.4326 0.3172 0.4049; neighbours 1 S at 1.52 Å, 1 Hf at 2.12 Å
O ×4 at 0.7688 0.3038 0.4312; neighbours 1 S at 1.43 Å, 1 Na at 2.55 Å
O ×4 at 0.6756 0.3857 0.3290; neighbours 1 S at 1.45 Å, 2 Na at 2.39–2.42 Å
O ×4 at 0.3392 0.5797 0.5134; neighbours 1 S at 1.50 Å, 1 Hf at 2.05 Å
O ×4 at 0.3355 0.6026 0.6226; neighbours 1 S at 1.44 Å, 2 Na at 2.33–2.36 Å
O ×4 at 0.0371 0.7024 0.4385; neighbours 1 S at 1.50 Å, 1 Hf at 2.09 Å
O ×4 at 0.6083 0.4771 0.5733; neighbours 1 S at 1.45 Å, 1 Na at 2.58 Å
O ×4 at 0.0979 0.3549 0.4734; neighbours 1 Hf at 2.38 Å
O ×4 at 0.1045 0.1293 0.9378; neighbours 1 Hf at 2.37 Å
O ×4 at 0.4033 0.0635 0.3113; neighbours 1 Na at 2.82 Å
Volume 283.1 Å³ per formula unit, formation energy -696 kcal/mol

### FeP2O7
Space group P2_1/c (No. 14), 40 atoms in the conventional cell
Cell: a = 8.591 Å, b = 4.868 Å, c = 12.860 Å, β = 114.24 °
Fe ×4 at 0.7312 0.7503 0.4682; neighbours 6 O at 1.84–2.01 Å
P ×4 at 0.3123 0.7446 0.3856; neighbours 4 O at 1.49–1.59 Å
P ×4 at 0.8372 0.2411 0.3642; neighbours 4 O at 1.47–1.58 Å
O ×4 at 0.2436 0.9224 0.4541; neighbours 1 P at 1.52 Å, 1 Fe at 1.85 Å
O ×4 at 0.3038 0.4429 0.4175; neighbours 1 P at 1.53 Å, 1 Fe at 1.87 Å
O ×4 at 0.0155 0.2845 0.4455; neighbours 1 P at 1.47 Å, 1 Fe at 2.00 Å
O ×4 at 0.7656 0.9476 0.3553; neighbours 1 P at 1.54 Å, 1 Fe at 1.86 Å
O ×4 at 0.7106 0.4435 0.3801; neighbours 1 P at 1.54 Å, 1 Fe at 1.84 Å
O ×4 at 0.4799 0.8238 0.3863; neighbours 1 P at 1.49 Å, 1 Fe at 2.01 Å
O ×4 at 0.1696 0.7857 0.2595; neighbours 2 P at 1.58 Å
Volume 122.6 Å³ per formula unit, formation energy -466 kcal/mol